# Relaxed crystal structure (calculated, from a machine-learned potential, ±1.2 kcal/mol per atom)

Ti2NiAl
Space group Fm-3m (No. 225), 16 atoms in the conventional cell
Cell: a = 6.212 Å
Ti ×8 at 0.2500 0.7500 0.7500; neighbours 4 Ni at 2.69 Å, 4 Al at 2.69 Å, 6 Ti at 3.11 Å
Al ×4 at 0.0000 0.0000 0.5000; neighbours 8 Ti at 2.69 Å
Ni ×4 at 0.5000 0.0000 0.5000; neighbours 8 Ti at 2.69 Å
Volume 59.9 Å³ per formula unit, formation energy -25 kcal/mol
Same arrangement of atoms: Tb2IrAu, LiBePt2, Eu2AgAu, LiAc2Ga